# Lowest-energy products of mixtures of solids, 0 K (calculated, from a machine-learned potential)

BeF2 + WF6: no products of lower energy found
Bi2Se3 + Tb2Se3: no products of lower energy found

# Reaction energies between solids at 0 K

3 BeF2 + Lu2S3 ⟶ 3 BeS + 2 LuF3
Formation energies (eV): BeF2 -10.73; Lu2S3 -11.69; BeS -2.67; LuF3 -17.45.
ΔE = 3×(-2.67) + 2×(-17.45) − 3×(-10.73) − 1×(-11.69) = 0.97 ± 0.3 eV

2 AgI + BaSe ⟶ Ag2Se + BaI2
Formation energies (eV): AgI -0.646; BaSe -4.789; Ag2Se -0.429; BaI2 -6.325.
ΔE = 1×(-0.429) + 1×(-6.325) − 2×(-0.646) − 1×(-4.789) ≈ -0.67 ± 0.18 eV

2 Ag2S + ZrSe2 ⟶ 2 Ag2Se + ZrS2
Formation energies (eV): Ag2S -0.31; ZrSe2 -4.56; Ag2Se -0.43; ZrS2 -5.23.
ΔE = 2×(-0.43) + 1×(-5.23) − 2×(-0.31) − 1×(-4.56) = -0.91 ± 0.3 eV

3 BeF2 + Ga2S3 ⟶ 3 BeS + 2 GaF3   4.98 ± 0.3 eV
3 Ag2Se + 2 GaBr3 ⟶ 6 AgBr + Ga2Se3   -0.53 ± 0.5 eV
MgI2 + ZnBr2 ⟶ MgBr2 + ZnI2   -0.43 ± 0.04 eV
3 Rb2Te + Sc2Se3 ⟶ 3 Rb2Se + Sc2Te3   2.01 ± 0.4 eV
Na3N + GaF3 ⟶ 3 NaF + GaN   -8.34 ± 0.3 eV
6 NaF + Nd2Te3 ⟶ 3 Na2Te + 2 NdF3   -0.76 ± 0.5 eV
2 Y2O3 + 3 HfI4 ⟶ 4 YI3 + 3 HfO2   -5.76 ± 0.4 eV
2 Na3N + 3 CdSe ⟶ 3 Na2Se + Cd3N2   -6.16 ± 0.5 eV
2 KCl + BeI2 ⟶ 2 KI + BeCl2   -0.77 ± 0.05 eV
Li2O + CaCl2 ⟶ 2 LiCl + CaO   -0.55 ± 0.1 eV

# Crystal structures (±1.2 kcal/mol per atom)

BeF2
Space group I-43m (No. 217), 36 atoms in the conventional cell
Cell: a = 8.270 Å
Be ×12 at 0.5000 0.2500 0.0000
F ×24 at 0.0532 0.6429 0.6429
Volume 47.1 Å³ per formula unit, formation energy -246 kcal/mol
Same arrangement of atoms: SiO2

Tb5Ir3
Space group P6_3/mcm (No. 193), 16 atoms in the conventional cell
Cell: a = 8.276 Å, c = 6.169 Å
Tb ×4 at 0.6667 0.3333 0.0000
Tb ×6 at 0.7437 0.7437 0.7500
Ir ×6 at 0.3918 0.3918 0.7500
Volume 182.9 Å³ per formula unit, formation energy -128 kcal/mol
Same arrangement of atoms: Tb5Rh3

Li27Sb10
Space group C2/m (No. 12), 74 atoms in the conventional cell
Cell: a = 7.890 Å, b = 22.989 Å, c = 7.892 Å, β = 108.76 °
Li ×8 at 0.6134 0.7013 0.8515
Li ×4 at 0.0000 0.6953 0.0000
Li ×8 at 0.1199 0.5909 0.8828
Li ×8 at 0.1398 0.7060 0.3865
Li ×4 at 0.5000 0.6026 0.0000
Li ×4 at 0.6479 0.5000 0.8845
Li ×8 at 0.6163 0.6065 0.3819
Li ×4 at 0.0000 0.6034 0.5000
Li ×4 at 0.1131 0.5000 0.3546
Li ×2 at 0.5000 0.5000 0.5000
Sb ×8 at 0.2413 0.3047 0.7646
Sb ×8 at 0.7531 0.6013 0.7488
Sb ×4 at 0.2652 0.5000 0.7380
Volume 677.7 Å³ per formula unit, formation energy -584 kcal/mol

Ni11As8
Space group P4_12_12 (No. 92), 76 atoms in the conventional cell
Cell: a = 6.819 Å, c = 21.815 Å
Ni ×8 at 0.1234 0.3746 0.2680
Ni ×4 at 0.3766 0.3766 0.0000
Ni ×8 at 0.1270 0.5705 0.1722
Ni ×8 at 0.6229 0.5632 0.1716
Ni ×8 at 0.3731 0.6823 0.0783
Ni ×8 at 0.8771 0.6900 0.0783
As ×4 at 0.1202 0.1202 0.0000
As ×4 at 0.6305 0.6305 0.0000
As ×8 at 0.6313 0.1211 0.0002
As ×8 at 0.8751 0.3766 0.1248
As ×8 at 0.1249 0.8763 0.1291
Volume 253.6 Å³ per formula unit, formation energy -165 kcal/mol

Ag10Te4Br3
Space group Cmcm (No. 63), 136 atoms in the conventional cell
Cell: a = 15.283 Å, b = 15.521 Å, c = 13.663 Å
Ag ×16 at 0.5995 0.7666 0.6039
Ag ×4 at 0.5000 0.1252 0.7500
Ag ×16 at 0.6091 0.7607 0.1331
Ag ×16 at 0.3570 0.9574 0.1443
Ag ×8 at 0.9067 0.9680 0.2500
Ag ×4 at 0.5000 0.6408 0.2500
Ag ×16 at 0.0979 0.9212 0.5734
Te ×8 at 0.8208 0.1290 0.2500
Te ×8 at 0.4082 0.1099 0.2500
Te ×8 at 0.5000 0.1180 0.9524
Te ×8 at 0.5000 0.6159 0.9087
Br ×8 at 0.2478 0.0000 0.0000
Br ×8 at 0.7653 0.8632 0.2500
Br ×8 at 0.2500 0.2500 0.0000
Volume 405.1 Å³ per formula unit, formation energy -93 kcal/mol

K2Cr2HAsO10
Space group P3_1 (No. 144), 48 atoms in the conventional cell
Cell: a = 7.666 Å, c = 14.457 Å
K ×3 at 0.2307 0.3448 0.0123
K ×3 at 0.0655 0.7306 0.1866
Cr ×3 at 0.2461 0.3318 0.2777
Cr ×3 at 0.6621 0.9059 0.0952
As ×3 at 0.5371 0.2221 0.1670
H ×3 at 0.6166 0.2895 0.9704
O ×3 at 0.4290 0.4808 0.3440
O ×3 at 0.2051 0.4562 0.1992
O ×3 at 0.0492 0.1951 0.3398
O ×3 at 0.3147 0.1600 0.2199
O ×3 at 0.5653 0.3349 0.0681
O ×3 at 0.7335 0.3729 0.2372
O ×3 at 0.5153 0.9894 0.1649
O ×3 at 0.8319 0.0957 0.0387
O ×3 at 0.7598 0.8179 0.1670
O ×3 at 0.5128 0.7375 0.0229
Volume 245.3 Å³ per formula unit, formation energy -642 kcal/mol

V3H12C3P2N2O15
Space group P2_1/c (No. 14), 148 atoms in the conventional cell
Cell: a = 8.317 Å, b = 10.431 Å, c = 18.420 Å, β = 115.46 °
V ×4 at 0.5501 0.2089 0.7456
V ×4 at 0.2608 0.1614 0.0680
V ×4 at 0.3690 0.8473 0.5714
P ×4 at 0.8643 0.1300 0.9118
P ×4 at 0.4512 0.8765 0.4162
H ×4 at 0.0530 0.8056 0.7418
H ×4 at 0.1114 0.4115 0.7548
H ×4 at 0.7093 0.4645 0.6782
H ×4 at 0.1557 0.5185 0.1771
H ×4 at 0.8743 0.5675 0.6755
H ×4 at 0.9840 0.4195 0.1764
H ×4 at 0.9474 0.4037 0.6012
H ×4 at 0.7708 0.5692 0.0889
H ×4 at 0.7408 0.4563 0.5548
H ×4 at 0.9061 0.5191 0.0510
H ×4 at 0.7811 0.3129 0.5969
H ×4 at 0.9290 0.6656 0.0872
C ×4 at 0.0203 0.9062 0.7454
C ×4 at 0.0234 0.9812 0.6754
C ×4 at 0.8409 0.0325 0.1789
N ×4 at 0.8269 0.4056 0.6043
N ×4 at 0.9005 0.5722 0.0965
O ×4 at 0.8643 0.9832 0.9134
O ×4 at 0.4540 0.0250 0.4160
O ×4 at 0.0554 0.1791 0.9518
O ×4 at 0.3363 0.8353 0.4588
O ×4 at 0.7486 0.1821 0.9516
O ×4 at 0.6390 0.8242 0.4554
O ×4 at 0.7873 0.1761 0.8236
O ×4 at 0.3497 0.8293 0.3289
O ×4 at 0.4077 0.3201 0.6711
O ×4 at 0.4706 0.6948 0.1730
O ×4 at 0.4358 0.0854 0.7401
O ×4 at 0.3683 0.4244 0.5289
O ×4 at 0.2040 0.5659 0.0617
O ×4 at 0.0858 0.2298 0.5809
O ×4 at 0.6112 0.7945 0.0958
Volume 360.7 Å³ per formula unit, formation energy -1041 kcal/mol

Ba2ErRuO6
Space group Fm-3m (No. 225), 40 atoms in the conventional cell
Cell: a = 8.286 Å
Ba ×8 at 0.7500 0.2500 0.7500
Er ×4 at 0.5000 0.5000 0.5000
Ru ×4 at 0.0000 0.0000 0.0000
O ×24 at 0.5000 0.5000 0.7647
Volume 142.2 Å³ per formula unit, formation energy -634 kcal/mol
Same arrangement of atoms: Cs2NaAsBr6, Rb2CuLaCl6, Sr2AlSbO6, Sr2FeZrO6

# Lowest-energy products of mixtures of solids, 0 K

BeF2 + Sr = Be + SrF2   -2.04 ± 0.08 eV
ZrTe2 + W: no products of lower energy found

# Polymorphs of BeF2 (±1.9 kJ/mol)

A) R-3m, 58.1 Å³ per formula unit, relative energy 6.4 kJ/mol
   Be: 4 F at 1.53 Å
   F: 2 Be at 1.55 Å
   F: 2 Be at 1.54 Å
   F: 2 Be at 1.53 Å
   F: 2 Be at 1.54 Å
B) Cmmm, 35.2 Å³ per formula unit, relative energy 140.1 kJ/mol
   Be: 4 F at 1.60 Å
   F: 2 Be at 1.60 Å
C) P3_121, 32.3 Å³ per formula unit, relative energy 0.0 kJ/mol
   Be: 4 F at 1.54 Å
   F: 2 Be at 1.54 Å